Crystal structures (computed, ±0.03 eV/atom)

### K2W2O7
Space group P2_1/c (No. 14), 22 atoms in the conventional cell
Cell: a = 3.906 Å, b = 13.499 Å, c = 5.971 Å, β = 90.44 °
K ×4; neighbours 10 O at 2.66–3.19 Å
W ×4; neighbours 6 O at 1.76–2.17 Å
O ×4; neighbours 1 W at 1.76 Å, 4 K at 2.86–2.94 Å
O ×4; neighbours 2 W at 1.85–2.17 Å, 2 K at 2.66–2.70 Å
O ×2; neighbours 2 W at 1.93 Å, 4 K at 3.12–3.19 Å
O ×4; neighbours 2 W at 1.79–2.13 Å, 2 K at 3.06–3.09 Å
Volume 157.4 Å³ per formula unit, formation energy −2.338 eV/atom

---

### KW9O27
Space group P31m (No. 157), 148 atoms in the conventional cell
Cell: a = 7.402 Å, c = 45.330 Å
K ×1; neighbours 12 O at 3.14–3.37 Å
K ×1; neighbours 6 O at 3.00 Å
K ×1; neighbours 6 O at 3.04 Å
K ×1; neighbours 6 O at 2.93 Å
W ×3; neighbours 6 O at 1.79–2.06 Å
W ×3; neighbours 6 O at 1.78–2.08 Å
W ×3; neighbours 6 O at 1.78–2.08 Å
W ×3; neighbours 6 O at 1.78–2.08 Å
W ×3; neighbours 6 O at 1.81–2.05 Å
W ×3; neighbours 6 O at 1.82–2.02 Å
W ×3; neighbours 6 O at 1.81–2.03 Å
W ×3; neighbours 6 O at 1.78–2.08 Å
W ×3; neighbours 6 O at 1.78–2.08 Å
W ×3; neighbours 6 O at 1.79–2.08 Å
W ×3; neighbours 6 O at 1.79–2.07 Å
W ×3; neighbours 6 O at 1.82–2.02 Å
O ×3; neighbours 2 W at 1.81–1.98 Å
O ×3; neighbours 2 W at 1.78–2.05 Å
O ×3; neighbours 2 W at 1.78–2.05 Å
O ×3; neighbours 2 W at 1.84–1.98 Å
O ×3; neighbours 2 W at 1.88–1.92 Å
O ×3; neighbours 2 W at 1.88 Å
O ×6; neighbours 2 W at 1.81–2.03 Å
O ×6; neighbours 2 W at 1.78–2.08 Å
O ×6; neighbours 2 W at 1.78–2.08 Å
O ×6; neighbours 2 W at 1.79–2.08 Å, 1 K at 3.14 Å
O ×6; neighbours 2 W at 1.79–2.07 Å, 1 K at 3.00 Å
O ×6; neighbours 2 W at 1.82–2.02 Å, 1 K at 2.93 Å
O ×6; neighbours 2 W at 1.79–2.06 Å
O ×6; neighbours 2 W at 1.78–2.08 Å
O ×6; neighbours 2 W at 1.78–2.08 Å
O ×6; neighbours 2 W at 1.78–2.08 Å, 1 K at 3.37 Å
O ×6; neighbours 2 W at 1.81–2.05 Å
O ×6; neighbours 2 W at 1.82–2.02 Å, 1 K at 3.04 Å
O ×3; neighbours 2 W at 1.79–2.03 Å
O ×3; neighbours 2 W at 1.78–2.05 Å
O ×3; neighbours 2 W at 1.79–2.05 Å
O ×3; neighbours 2 W at 1.87–1.92 Å
O ×3; neighbours 2 W at 1.87–1.92 Å
O ×3; neighbours 2 W at 1.85–1.93 Å
Volume 537.7 Å³ per formula unit, formation energy −2.215 eV/atom

---

### K5YO4
Space group Pbca (No. 61), 80 atoms in the conventional cell
Cell: a = 11.738 Å, b = 12.240 Å, c = 12.051 Å
K ×8; neighbours 4 O at 2.65–2.77 Å
K ×8; neighbours 4 O at 2.65–2.93 Å
K ×8; neighbours 4 O at 2.67–2.78 Å
K ×8; neighbours 4 O at 2.67–2.72 Å
K ×8; neighbours 4 O at 2.69–2.74 Å
Y ×8; neighbours 4 O at 2.15–2.17 Å
O ×8; neighbours 1 Y at 2.17 Å, 5 K at 2.67–2.93 Å
O ×8; neighbours 1 Y at 2.17 Å, 5 K at 2.65–2.78 Å
O ×8; neighbours 1 Y at 2.15 Å, 5 K at 2.65–2.71 Å
O ×8; neighbours 1 Y at 2.15 Å, 5 K at 2.68–2.74 Å
Volume 216.4 Å³ per formula unit, formation energy −1.932 eV/atom

---

### K6YO4
Space group P6_3mc (No. 186), 22 atoms in the conventional cell
Cell: a = 9.210 Å, c = 6.615 Å
K ×6; neighbours 4 O at 2.80–3.21 Å
K ×6; neighbours 5 O at 2.64–3.19 Å
Y ×2; neighbours 4 O at 2.14 Å
O ×6; neighbours 1 Y at 2.14 Å, 7 K at 2.80–3.19 Å
O ×2; neighbours 1 Y at 2.15 Å, 6 K at 2.64–3.21 Å
Volume 243.0 Å³ per formula unit, formation energy −1.672 eV/atom

---

### KYO2
Space group R-3m (No. 166), 12 atoms in the conventional cell
Cell: a = 3.444 Å, c = 18.489 Å
K ×3; neighbours 6 O at 2.77 Å
Y ×3; neighbours 6 O at 2.30 Å
O ×6; neighbours 3 Y at 2.30 Å, 3 K at 2.77 Å
Volume 63.3 Å³ per formula unit, formation energy −3.115 eV/atom

---

### KYO3
Space group Pm-3m (No. 221), 5 atoms in the conventional cell
Cell: a = 4.476 Å
K ×1; neighbours 12 O at 3.17 Å
Y ×1; neighbours 6 O at 2.24 Å
O ×3; neighbours 2 Y at 2.24 Å, 4 K at 3.17 Å
Volume 89.7 Å³ per formula unit, formation energy −1.978 eV/atom


Crystal structures (±3 kJ/mol per atom)

KYbO3
Space group Pm-3m (No. 221), 5 atoms in the conventional cell
Cell: a = 4.367 Å
K ×1 at 0.5000 0.5000 0.5000; neighbours 12 O at 3.09 Å
Yb ×1 at 0.0000 0.0000 0.0000; neighbours 6 O at 2.18 Å
O ×3 at 0.0000 0.0000 0.5000; neighbours 2 Yb at 2.18 Å, 4 K at 3.09 Å
Volume 83.3 Å³ per formula unit, formation energy -910 kJ/mol

K2ZnO2
Space group Ibam (No. 72), 20 atoms in the conventional cell
Cell: a = 5.925 Å, b = 10.401 Å, c = 5.368 Å
K ×8 at 0.8644 0.8474 0.5000; neighbours 6 O at 2.63–3.31 Å
Zn ×4 at 0.0000 0.5000 0.2500; neighbours 4 O at 2.01 Å
O ×8 at 0.3138 0.9035 0.5000; neighbours 2 Zn at 2.01 Å, 6 K at 2.63–3.31 Å
Volume 82.7 Å³ per formula unit, formation energy -759 kJ/mol